Crystal structure (computed, from a machine-learned potential, ±5 kJ/mol per atom)

### CaAg2Tl
Space group I-4m2 (No. 119), 8 atoms in the conventional cell
Cell: a = 4.543 Å, c = 8.380 Å
Ca ×2 at 0.5000 0.0000 0.2500; neighbours 4 Tl at 3.09 Å, 8 Ag at 3.09–3.21 Å
Tl ×2 at 0.0000 0.0000 0.5000; neighbours 8 Ag at 3.09–3.21 Å, 4 Ca at 3.09 Å
Ag ×2 at 0.0000 0.5000 0.2500; neighbours 4 Tl at 3.09 Å, 4 Ag at 3.09 Å, 4 Ca at 3.21 Å
Ag ×2 at 0.5000 0.5000 0.5000; neighbours 4 Ag at 3.09 Å, 4 Ca at 3.09 Å, 4 Tl at 3.21 Å
Volume 86.5 Å³ per formula unit, formation energy -69 kJ/mol